## Crystal structures (computed, ±1.2 kcal/mol per atom)

SrZnH2P2O8
Space group P-1 (No. 2), 28 atoms in the conventional cell
Cell: a = 7.122 Å, b = 7.790 Å, c = 7.839 Å, α = 97.13 °, β = 101.14 °, γ = 104.56 °
Sr ×2 at 0.4273 0.7286 0.9811; neighbours 8 O at 2.46–2.94 Å
Zn ×2 at 0.4306 0.7330 0.4840; neighbours 4 O at 1.93–1.95 Å
P ×2 at 0.7452 0.6397 0.7742; neighbours 1 H at 1.39 Å, 3 O at 1.51–1.54 Å
P ×2 at 0.7355 0.9766 0.3246; neighbours 1 H at 1.39 Å, 3 O at 1.51–1.55 Å
H ×2 at 0.9308 0.7685 0.8179; neighbours 1 P at 1.39 Å
H ×2 at 0.9251 0.9527 0.3530; neighbours 1 P at 1.39 Å
O ×2 at 0.5882 0.7891 0.3102; neighbours 1 P at 1.55 Å, 1 Zn at 1.95 Å, 1 Sr at 2.54 Å
O ×2 at 0.7330 0.1087 0.4821; neighbours 1 P at 1.51 Å, 1 Zn at 1.93 Å
O ×2 at 0.7541 0.5008 0.6252; neighbours 1 P at 1.51 Å, 1 Zn at 1.94 Å
O ×2 at 0.5888 0.7401 0.7185; neighbours 1 P at 1.54 Å, 1 Zn at 1.95 Å, 1 Sr at 2.55 Å
O ×2 at 0.7066 0.5704 0.9409; neighbours 1 P at 1.52 Å, 2 Sr at 2.48–2.64 Å
O ×2 at 0.3101 0.9675 0.8546; neighbours 1 P at 1.52 Å, 2 Sr at 2.46–2.62 Å
O ×2 at 0.1495 0.8697 0.1421; neighbours 1 Sr at 2.90 Å
O ×2 at 0.1388 0.4466 0.7023; neighbours 1 Sr at 2.94 Å
Volume 203.1 Å³ per formula unit, formation energy -490 kcal/mol

H2SbPF10
Space group P2_1/c (No. 14), 56 atoms in the conventional cell
Cell: a = 5.756 Å, b = 12.731 Å, c = 11.043 Å, β = 93.63 °
Sb ×4 at 0.2169 0.6933 0.4786; neighbours 6 F at 1.84–2.06 Å
P ×4 at 0.5925 0.5157 0.1955; neighbours 3 F at 1.57 Å
H ×4 at 0.8757 0.6423 0.6272; neighbours 1 F at 1.03 Å
H ×4 at 0.1499 0.2997 0.2113; neighbours 1 F at 0.96 Å
F ×4 at 0.2067 0.7730 0.6189; neighbours 1 Sb at 1.86 Å
F ×4 at 0.1635 0.6009 0.3510; neighbours 1 Sb at 1.85 Å
F ×4 at 0.9524 0.6115 0.5535; neighbours 1 H at 1.03 Å, 1 Sb at 2.06 Å
F ×4 at 0.4203 0.5991 0.5573; neighbours 1 Sb at 1.85 Å
F ×4 at 0.4412 0.7739 0.4107; neighbours 1 Sb at 1.84 Å
F ×4 at 0.9704 0.7775 0.4105; neighbours 1 Sb at 1.90 Å
F ×4 at 0.7658 0.6845 0.7132; neighbours 1 H at 0.96 Å
F ×4 at 0.6744 0.5790 0.0842; neighbours 1 P at 1.57 Å
F ×4 at 0.8193 0.4474 0.2166; neighbours 1 P at 1.57 Å
F ×4 at 0.6583 0.6004 0.2946; neighbours 1 P at 1.57 Å
Volume 201.9 Å³ per formula unit, formation energy -709 kcal/mol

CrTiP2O8
Space group P1 (No. 1), 36 atoms in the conventional cell
Cell: a = 8.400 Å, b = 8.408 Å, c = 8.535 Å, α = 118.75 °, β = 91.17 °, γ = 119.23 °
Ti ×1 at 0.6457 0.7050 0.3522; neighbours 6 O at 1.86–2.08 Å
Ti ×1 at 0.8602 0.2842 0.1409; neighbours 6 O at 1.96–2.11 Å
Ti ×1 at 0.3546 0.2934 0.6468; neighbours 6 O at 1.84–2.07 Å
Cr ×1 at 0.9967 0.9999 0.9983; neighbours 6 O at 2.10–2.35 Å
Cr ×1 at 0.1399 0.7187 0.8603; neighbours 6 O at 1.93–2.04 Å
Cr ×1 at 0.5011 0.0007 0.4996; neighbours 6 O at 2.12–2.37 Å
P ×1 at 0.5424 0.7888 0.0386; neighbours 4 O at 1.50–1.54 Å
P ×1 at 0.2554 0.5199 0.4696; neighbours 4 O at 1.50–1.56 Å
P ×1 at 0.9541 0.2089 0.7453; neighbours 4 O at 1.50–1.55 Å
P ×1 at 0.0488 0.7935 0.2488; neighbours 4 O at 1.50–1.55 Å
P ×1 at 0.7500 0.4870 0.5396; neighbours 4 O at 1.50–1.55 Å
P ×1 at 0.4490 0.2038 0.9593; neighbours 4 O at 1.50–1.54 Å
O ×1 at 0.3299 0.4076 0.5169; neighbours 1 P at 1.54 Å, 1 Ti at 1.85 Å
O ×1 at 0.1123 0.1869 0.6709; neighbours 1 P at 1.54 Å, 1 Ti at 1.84 Å
O ×1 at 0.4916 0.5614 0.8793; neighbours 1 P at 1.54 Å, 1 Ti at 1.85 Å
O ×1 at 0.7379 0.9570 0.0438; neighbours 1 P at 1.54 Å, 1 Ti at 2.08 Å, 1 Cr at 2.10 Å
O ×1 at 0.3827 0.8155 0.0098; neighbours 1 P at 1.50 Å, 1 Cr at 1.93 Å
O ×1 at 0.5728 0.8178 0.2307; neighbours 1 P at 1.53 Å, 1 Ti at 1.96 Å, 1 Cr at 2.36 Å
O ×1 at 0.0935 0.3344 0.2800; neighbours 1 P at 1.52 Å, 1 Ti at 2.01 Å, 1 Cr at 2.35 Å
O ×1 at 0.4169 0.6897 0.4396; neighbours 1 P at 1.56 Å, 1 Ti at 2.04 Å, 1 Cr at 2.12 Å
O ×1 at 0.0176 0.5778 0.1872; neighbours 1 P at 1.50 Å, 1 Ti at 1.96 Å
O ×1 at 0.7571 0.0238 0.5829; neighbours 1 P at 1.55 Å, 1 Ti at 2.08 Å, 1 Cr at 2.14 Å
O ×1 at 0.0493 0.8263 0.0865; neighbours 1 P at 1.54 Å, 2 Cr at 2.04–2.14 Å
O ×1 at 0.8047 0.3638 0.3821; neighbours 1 P at 1.50 Å, 1 Ti at 1.98 Å
O ×1 at 0.2039 0.6450 0.6296; neighbours 1 P at 1.50 Å, 1 Cr at 1.94 Å
O ×1 at 0.9524 0.1743 0.9067; neighbours 1 P at 1.54 Å, 1 Ti at 2.11 Å, 1 Cr at 2.13 Å
O ×1 at 0.2444 0.9785 0.4127; neighbours 1 P at 1.55 Å, 1 Ti at 2.07 Å, 1 Cr at 2.15 Å
O ×1 at 0.9890 0.4255 0.8055; neighbours 1 P at 1.50 Å, 1 Cr at 1.93 Å
O ×1 at 0.5864 0.3147 0.5656; neighbours 1 P at 1.55 Å, 1 Ti at 2.03 Å, 1 Cr at 2.12 Å
O ×1 at 0.9112 0.6713 0.7298; neighbours 1 P at 1.52 Å, 2 Cr at 1.96–2.30 Å
O ×1 at 0.4238 0.1783 0.7687; neighbours 1 P at 1.53 Å, 1 Ti at 1.96 Å, 1 Cr at 2.37 Å
O ×1 at 0.6071 0.1751 0.9902; neighbours 1 P at 1.50 Å, 1 Ti at 1.97 Å
O ×1 at 0.2524 0.0333 0.9505; neighbours 1 P at 1.54 Å, 2 Cr at 2.01–2.10 Å
O ×1 at 0.5004 0.4303 0.1226; neighbours 1 P at 1.54 Å, 1 Ti at 1.86 Å
O ×1 at 0.8853 0.8067 0.3186; neighbours 1 P at 1.54 Å, 1 Ti at 1.86 Å
O ×1 at 0.6795 0.6014 0.4905; neighbours 1 P at 1.55 Å, 1 Ti at 1.86 Å
Volume 144.9 Å³ per formula unit, formation energy -734 kcal/mol

Sr2NdNbO6
Space group Fm-3m (No. 225), 40 atoms in the conventional cell
Cell: a = 8.461 Å
Sr ×8 at 0.2500 0.2500 0.7500; neighbours 12 O at 2.99 Å
Nd ×4 at 0.0000 0.0000 0.0000; neighbours 6 O at 2.26 Å
Nb ×4 at 0.5000 0.5000 0.5000; neighbours 6 O at 1.97 Å
O ×24 at 0.2329 0.0000 0.5000; neighbours 1 Nb at 1.97 Å, 1 Nd at 2.26 Å, 4 Sr at 2.99 Å
Volume 151.4 Å³ per formula unit, formation energy -746 kcal/mol

Li24CrTi11O36
Space group C2 (No. 5), 144 atoms in the conventional cell
Cell: a = 15.119 Å, b = 8.682 Å, c = 9.639 Å, β = 99.57 °
Li ×4 at 0.0841 0.9094 0.2491; neighbours 6 O at 2.06–2.19 Å
Li ×2 at 0.0000 0.7501 0.0000; neighbours 6 O at 2.08–2.11 Å
Li ×4 at 0.0839 0.7454 0.7475; neighbours 6 O at 2.03–2.20 Å
Li ×4 at 0.1664 0.7493 0.5011; neighbours 6 O at 2.07–2.14 Å
Li ×4 at 0.0822 0.5932 0.2508; neighbours 6 O at 2.06–2.21 Å
Li ×4 at 0.2502 0.7484 0.2494; neighbours 6 O at 2.03–2.17 Å
Li ×4 at 0.2516 0.5924 0.7524; neighbours 6 O at 2.07–2.20 Å
Li ×4 at 0.0833 0.4102 0.7493; neighbours 6 O at 2.05–2.19 Å
Li ×2 at 0.5000 0.7498 0.5000; neighbours 6 O at 2.09 Å
Li ×4 at 0.2502 0.4095 0.2520; neighbours 6 O at 2.06–2.20 Å
Li ×4 at 0.0844 0.2487 0.2474; neighbours 6 O at 2.01–2.25 Å
Li ×4 at 0.1666 0.2499 0.9989; neighbours 6 O at 2.08–2.12 Å
Li ×4 at 0.0816 0.0899 0.7486; neighbours 6 O at 2.06–2.21 Å
Ti ×2 at 0.0000 0.9087 0.5000; neighbours 6 O at 1.92–1.99 Å
Ti ×2 at 0.5000 0.9177 0.0000; neighbours 6 O at 1.94–1.96 Å, 2 Ti at 2.89 Å
Ti ×4 at 0.1665 0.5818 0.0006; neighbours 6 O at 1.94–1.97 Å, 2 Ti at 2.89 Å
Ti ×4 at 0.1698 0.4235 0.5040; neighbours 6 O at 1.90–2.04 Å, 1 Ti at 2.90 Å
Ti ×4 at 0.3367 0.5861 0.5007; neighbours 6 O at 1.92–1.99 Å, 1 Ti at 2.90 Å
Ti ×2 at 0.5000 0.5819 0.0000; neighbours 6 O at 1.94–1.97 Å, 2 Ti at 2.90 Å
Ti ×4 at 0.3333 0.4175 0.0014; neighbours 6 O at 1.94–1.97 Å, 2 Ti at 2.90 Å
Cr ×2 at 0.5000 0.0740 0.5000; neighbours 6 O at 1.83–1.98 Å
O ×4 at 0.0469 0.9276 0.8862; neighbours 2 Ti at 1.94 Å, 4 Li at 2.06–2.20 Å
O ×4 at 0.0353 0.7464 0.3860; neighbours 1 Ti at 1.92 Å, 1 Cr at 1.98 Å, 4 Li at 2.03–2.15 Å
O ×4 at 0.1316 0.7502 0.1160; neighbours 2 Ti at 1.96 Å, 4 Li at 2.03–2.11 Å
O ×4 at 0.2019 0.7497 0.8840; neighbours 2 Ti at 1.96 Å, 4 Li at 2.03–2.12 Å
O ×4 at 0.0473 0.5723 0.8866; neighbours 2 Ti at 1.94 Å, 4 Li at 2.07–2.18 Å
O ×4 at 0.1203 0.5722 0.6144; neighbours 1 Ti at 1.90 Å, 1 Cr at 1.96 Å, 4 Li at 2.05–2.20 Å
O ×4 at 0.1193 0.4279 0.1143; neighbours 2 Ti at 1.94–1.95 Å, 4 Li at 2.09–2.20 Å
O ×4 at 0.0445 0.4334 0.3879; neighbours 1 Cr at 1.83 Å, 1 Ti at 2.04 Å, 4 Li at 2.06–2.25 Å
O ×4 at 0.2862 0.5722 0.1143; neighbours 2 Ti at 1.94–1.96 Å, 4 Li at 2.07–2.21 Å
O ×4 at 0.2141 0.5731 0.3872; neighbours 2 Ti at 1.91–1.99 Å, 4 Li at 2.06–2.21 Å
O ×4 at 0.0348 0.2501 0.8837; neighbours 2 Ti at 1.96 Å, 4 Li at 2.02–2.11 Å
O ×4 at 0.2139 0.4277 0.8871; neighbours 2 Ti at 1.94–1.95 Å, 4 Li at 2.07–2.19 Å
O ×4 at 0.3803 0.5726 0.8869; neighbours 2 Ti at 1.95 Å, 4 Li at 2.06–2.16 Å
O ×4 at 0.2863 0.4281 0.6148; neighbours 2 Ti at 1.90–1.99 Å, 4 Li at 2.07–2.18 Å
O ×4 at 0.1304 0.2500 0.6157; neighbours 2 Ti at 1.93–2.00 Å, 4 Li at 2.04–2.10 Å
O ×4 at 0.2002 0.2517 0.3838; neighbours 2 Ti at 1.96–1.99 Å, 4 Li at 2.01–2.14 Å
O ×4 at 0.3807 0.4273 0.3869; neighbours 2 Ti at 1.95 Å, 4 Li at 2.07–2.18 Å
O ×4 at 0.0469 0.0712 0.3856; neighbours 2 Ti at 1.92–1.99 Å, 4 Li at 2.07–2.17 Å
Volume 623.8 Å³ per formula unit, formation energy -4708 kcal/mol

Pb2AlFeB2O8
Space group P2_1/c (No. 14), 28 atoms in the conventional cell
Cell: a = 5.856 Å, b = 6.999 Å, c = 9.935 Å, β = 125.16 °
Al ×2 at 0.0000 0.5000 0.5000; neighbours 6 O at 1.83–1.99 Å
Fe ×2 at 0.5000 0.0000 0.0000; neighbours 6 O at 1.93–2.09 Å
B ×4 at 0.0099 0.2248 0.2638; neighbours 3 O at 1.37 Å
Pb ×4 at 0.6039 0.4323 0.8602; neighbours 4 O at 2.31–2.34 Å
O ×4 at 0.1481 0.3287 0.4075; neighbours 1 B at 1.37 Å, 1 Al at 1.99 Å, 1 Fe at 2.09 Å
O ×4 at 0.7372 0.1712 0.1941; neighbours 1 B at 1.38 Å, 1 Fe at 2.00 Å, 1 Pb at 2.31 Å
O ×4 at 0.8613 0.8299 0.8109; neighbours 1 B at 1.38 Å, 1 Al at 1.96 Å, 1 Pb at 2.34 Å
O ×4 at 0.6474 0.1020 0.8844; neighbours 1 Al at 1.83 Å, 1 Fe at 1.93 Å, 2 Pb at 2.32 Å
Volume 166.5 Å³ per formula unit, formation energy -729 kcal/mol


## Crystal structures (±0.03 eV per atom)

CrP2O6
Space group Cc (No. 9), 72 atoms in the conventional cell
Cell: a = 7.600 Å, b = 8.380 Å, c = 14.733 Å, β = 97.92 °
Cr ×4; neighbours 5 O at 1.96–2.26 Å
Cr ×4; neighbours 5 O at 1.97–2.38 Å
P ×4; neighbours 4 O at 1.47–1.61 Å
P ×4; neighbours 4 O at 1.48–1.60 Å
P ×4; neighbours 4 O at 1.47–1.60 Å
P ×4; neighbours 4 O at 1.47–1.59 Å
O ×4; neighbours 1 P at 1.47 Å, 1 Cr at 1.97 Å
O ×4; neighbours 1 P at 1.49 Å, 1 Cr at 2.10 Å
O ×4; neighbours 1 P at 1.51 Å, 2 Cr at 2.13–2.15 Å
O ×4; neighbours 1 P at 1.48 Å, 2 Cr at 2.26–2.38 Å
O ×4; neighbours 1 P at 1.48 Å, 1 Cr at 2.03 Å
O ×4; neighbours 2 P at 1.58 Å
O ×4; neighbours 1 P at 1.47 Å, 1 Cr at 2.04 Å
O ×4; neighbours 2 P at 1.59 Å
O ×4; neighbours 2 P at 1.60 Å
O ×4; neighbours 2 P at 1.58 Å
O ×4; neighbours 1 P at 1.48 Å, 1 Cr at 1.98 Å
O ×4; neighbours 1 P at 1.47 Å, 1 Cr at 1.96 Å
Volume 116.2 Å³ per formula unit, formation energy −21.06 eV per formula unit

Na2Fe5TiSi6O20
Space group P-1 (No. 2), 68 atoms in the conventional cell
Cell: a = 8.885 Å, b = 9.669 Å, c = 10.358 Å, α = 64.95 °, β = 83.29 °, γ = 65.70 °
Na ×2; neighbours 8 O at 2.35–2.94 Å
Na ×2; neighbours 8 O at 2.37–2.90 Å
Ti ×2; neighbours 6 O at 1.83–2.09 Å
Fe ×2; neighbours 6 O at 1.98–2.22 Å
Fe ×2; neighbours 6 O at 2.01–2.21 Å
Fe ×2; neighbours 6 O at 2.08–2.15 Å
Fe ×2; neighbours 6 O at 2.07–2.22 Å
Fe ×1; neighbours 6 O at 2.04–2.16 Å
Fe ×1; neighbours 6 O at 2.03–2.20 Å
Si ×2; neighbours 4 O at 1.60–1.65 Å
Si ×2; neighbours 4 O at 1.61–1.67 Å
Si ×2; neighbours 4 O at 1.61–1.67 Å
Si ×2; neighbours 4 O at 1.61–1.66 Å
Si ×2; neighbours 4 O at 1.61–1.65 Å
Si ×2; neighbours 4 O at 1.60–1.65 Å
O ×2; neighbours 1 Si at 1.64 Å, 1 Ti at 2.01 Å, 1 Fe at 2.21 Å, 1 Na at 2.46 Å
O ×2; neighbours 2 Si at 1.63 Å, 2 Na at 2.60–2.90 Å
O ×2; neighbours 1 Si at 1.62 Å, 3 Fe at 2.14–2.18 Å
O ×2; neighbours 1 Si at 1.61 Å, 2 Fe at 1.98–2.11 Å
O ×2; neighbours 1 Ti at 1.83 Å, 3 Fe at 2.08–2.15 Å
O ×2; neighbours 2 Si at 1.62–1.67 Å, 1 Na at 2.37 Å
O ×2; neighbours 1 Si at 1.64 Å, 1 Ti at 2.00 Å, 1 Fe at 2.22 Å, 1 Na at 2.46 Å
O ×2; neighbours 1 Si at 1.62 Å, 2 Fe at 2.03–2.13 Å, 1 Na at 2.44 Å
O ×2; neighbours 1 Ti at 1.84 Å, 3 Fe at 2.08–2.11 Å
O ×2; neighbours 1 Si at 1.60 Å, 3 Fe at 2.12–2.16 Å
O ×2; neighbours 2 Si at 1.65 Å, 2 Na at 2.52–2.64 Å
O ×2; neighbours 2 Si at 1.63–1.66 Å, 2 Na at 2.52–2.94 Å
O ×2; neighbours 2 Si at 1.62–1.67 Å, 1 Na at 2.36 Å
O ×2; neighbours 1 Si at 1.60 Å, 3 Fe at 2.14–2.17 Å
O ×2; neighbours 1 Si at 1.62 Å, 3 Fe at 2.13–2.22 Å
O ×2; neighbours 1 Si at 1.63 Å, 2 Fe at 2.04–2.12 Å, 1 Na at 2.40 Å
O ×2; neighbours 1 Si at 1.61 Å, 1 Ti at 2.08 Å, 1 Fe at 2.16 Å, 1 Na at 2.35 Å
O ×2; neighbours 1 Si at 1.61 Å, 1 Ti at 2.09 Å, 1 Fe at 2.20 Å, 1 Na at 2.39 Å
O ×2; neighbours 2 Si at 1.64–1.65 Å, 2 Na at 2.58–2.70 Å
O ×2; neighbours 1 Si at 1.61 Å, 2 Fe at 2.01–2.07 Å
Volume 366.4 Å³ per formula unit, formation energy −89.66 eV per formula unit

Li7Co3Mn2O12
Space group P-1 (No. 2), 24 atoms in the conventional cell
Cell: a = 4.864 Å, b = 5.685 Å, c = 7.485 Å, α = 78.16 °, β = 77.65 °, γ = 73.64 °
Li ×1; neighbours 6 O at 2.09–2.11 Å
Li ×2; neighbours 6 O at 1.98–2.14 Å
Li ×2; neighbours 6 O at 2.05–2.15 Å
Li ×1; neighbours 6 O at 1.99–2.10 Å
Li ×1; neighbours 6 O at 2.02 Å
Mn ×2; neighbours 6 O at 1.88–1.93 Å, 1 Mn at 2.79 Å
Co ×2; neighbours 6 O at 1.91 Å
Co ×1; neighbours 6 O at 1.90–1.92 Å
O ×2; neighbours 2 Mn at 1.89 Å, 4 Li at 1.98–2.11 Å
O ×2; neighbours 1 Mn at 1.89 Å, 1 Co at 1.91 Å, 4 Li at 1.99–2.07 Å
O ×2; neighbours 1 Mn at 1.88 Å, 1 Co at 1.91 Å, 4 Li at 2.02–2.11 Å
O ×2; neighbours 2 Co at 1.91 Å, 1 Mn at 1.93 Å, 3 Li at 2.09–2.11 Å
O ×2; neighbours 3 Co at 1.90 Å, 3 Li at 2.10–2.15 Å
O ×2; neighbours 2 Co at 1.91 Å, 1 Mn at 1.93 Å, 3 Li at 2.07–2.09 Å
Volume 191.7 Å³ per formula unit, formation energy −47.36 eV per formula unit